# Polymorphs of MgNi3 (computed, ±3 kJ/mol)

1) P6_3/mmc, 48.1 Å³ per formula unit, relative energy 0.8 kJ/mol
   Mg: 12 Ni at 2.59 Å
   Ni: 8 Ni at 2.48–2.69 Å, 4 Mg at 2.59 Å
2) I4/mmm, 47.9 Å³ per formula unit, relative energy 6.9 kJ/mol
   Mg: 12 Ni at 2.55–2.59 Å
   Ni: 8 Ni at 2.55 Å, 4 Mg at 2.59 Å
   Ni: 4 Mg at 2.55 Å, 8 Ni at 2.55–2.59 Å
3) Pm-3m, 47.7 Å³ per formula unit, relative energy 0.0 kJ/mol
   Mg: 12 Ni at 2.56 Å
   Ni: 4 Mg at 2.56 Å, 8 Ni at 2.56 Å